## Relaxed crystal structure (calculated, from a machine-learned potential, ±3 kJ/mol per atom)

### Pb3As2O8
Space group P2_1/c (No. 14), 26 atoms in the conventional cell
Cell: a = 7.475 Å, b = 6.150 Å, c = 9.374 Å, β = 115.11 °
As ×4 at 0.2030 0.0178 0.4034; neighbours 4 O at 1.68–1.71 Å
Pb ×2 at 0.0000 0.0000 0.0000; neighbours 8 O at 2.58–2.75 Å
Pb ×4 at 0.3780 0.9140 0.7882; neighbours 7 O at 2.34–3.07 Å
O ×4 at 0.2798 0.2396 0.5174; neighbours 1 As at 1.68 Å, 3 Pb at 2.58–3.07 Å
O ×4 at 0.2556 0.7018 0.0258; neighbours 1 As at 1.71 Å, 3 Pb at 2.34–3.04 Å
O ×4 at 0.6797 0.0323 0.7140; neighbours 1 As at 1.70 Å, 3 Pb at 2.39–2.74 Å
O ×4 at 0.9632 0.0346 0.2790; neighbours 1 As at 1.68 Å, 2 Pb at 2.37–2.75 Å
Volume 195.1 Å³ per formula unit, formation energy -1824 kJ/mol